Crystal structure (calculated, machine-learned potential, ±0.07 eV/atom)

### UFeCo
Space group Imma (No. 74), 12 atoms in the conventional cell
Cell: a = 4.857 Å, b = 4.980 Å, c = 7.087 Å
U ×4 at 0.0000 0.2500 0.1267; neighbours 6 Co at 2.87–2.92 Å, 6 Fe at 2.90–2.93 Å, 6 U at 2.99–4.86 Å
Fe ×4 at 0.7500 0.2500 0.7500; neighbours 2 Fe at 2.43 Å, 4 Co at 2.48 Å, 6 U at 2.90–2.93 Å
Co ×4 at 0.5000 0.5000 0.0000; neighbours 4 Fe at 2.48 Å, 2 Co at 2.49 Å, 6 U at 2.87–2.92 Å
Volume 42.9 Å³ per formula unit, formation energy -0.155 eV/atom